## Crystal structures (computed, ±5 kJ/mol per atom)

Li6Ni5P8O28
Space group P-1 (No. 2), 94 atoms in the conventional cell
Cell: a = 8.992 Å, b = 10.181 Å, c = 12.799 Å, α = 86.82 °, β = 73.38 °, γ = 65.67 °
Li ×2 at 0.8150 0.5649 0.8909; neighbours 4 O at 1.96–2.09 Å
Li ×2 at 0.1242 0.0108 0.7006; neighbours 3 O at 1.92–1.96 Å
Li ×2 at 0.0664 0.8837 0.9226; neighbours 4 O at 1.90–2.09 Å
Li ×1 at 0.5000 0.5000 0.0000; neighbours 4 O at 1.95–2.18 Å
Li ×2 at 0.0806 0.4311 0.6959; neighbours 5 O at 1.94–2.47 Å
Li ×2 at 0.2290 0.7945 0.4850; neighbours 4 O at 1.94–2.30 Å
Li ×1 at 0.5000 0.5000 0.5000; neighbours 6 O at 1.93–2.40 Å
Ni ×2 at 0.9007 0.7165 0.1128; neighbours 5 O at 1.99–2.05 Å
Ni ×2 at 0.1004 0.2858 0.3929; neighbours 6 O at 1.97–2.35 Å
Ni ×2 at 0.5192 0.7548 0.0653; neighbours 6 O at 2.00–2.12 Å
Ni ×2 at 0.4943 0.2470 0.4297; neighbours 6 O at 2.00–2.18 Å
Ni ×2 at 0.2170 0.0033 0.2373; neighbours 6 O at 2.05–2.36 Å
P ×2 at 0.5443 0.7975 0.3146; neighbours 4 O at 1.51–1.61 Å
P ×2 at 0.8253 0.3022 0.2909; neighbours 4 O at 1.50–1.60 Å
P ×2 at 0.7957 0.3006 0.7974; neighbours 4 O at 1.50–1.60 Å
P ×2 at 0.6987 0.9625 0.5423; neighbours 4 O at 1.51–1.59 Å
P ×2 at 0.2004 0.5556 0.4027; neighbours 4 O at 1.50–1.61 Å
P ×2 at 0.1747 0.5588 0.9044; neighbours 4 O at 1.51–1.60 Å
P ×2 at 0.4363 0.1999 0.1924; neighbours 4 O at 1.49–1.59 Å
P ×2 at 0.7095 0.9648 0.0329; neighbours 4 O at 1.51–1.56 Å
O ×2 at 0.9398 0.5066 0.1155; neighbours 1 P at 1.52 Å, 2 Li at 1.99–2.47 Å, 1 Ni at 2.02 Å
O ×2 at 0.4498 0.9576 0.8675; neighbours 2 P at 1.56–1.59 Å
O ×2 at 0.9117 0.3018 0.5295; neighbours 1 P at 1.52 Å, 1 Li at 1.94 Å, 1 Ni at 2.02 Å
O ×2 at 0.4208 0.3041 0.1025; neighbours 1 P at 1.52 Å, 1 Li at 1.96 Å, 1 Ni at 2.12 Å
O ×2 at 0.5120 0.2848 0.5912; neighbours 1 P at 1.52 Å, 2 Li at 2.07–2.40 Å, 1 Ni at 2.18 Å
O ×2 at 0.8882 0.1428 0.7532; neighbours 1 P at 1.52 Å, 1 Li at 1.92 Å, 1 Ni at 2.05 Å
O ×2 at 0.0794 0.6394 0.1914; neighbours 1 P at 1.52 Å, 1 Ni at 2.00 Å, 2 Li at 2.05–2.09 Å
O ×2 at 0.3100 0.4555 0.9526; neighbours 1 P at 1.51 Å, 1 Ni at 2.04 Å, 2 Li at 2.04–2.18 Å
O ×2 at 0.2653 0.2570 0.7344; neighbours 1 P at 1.51 Å, 1 Li at 2.02 Å, 1 Ni at 2.05 Å
O ×2 at 0.2723 0.5986 0.7906; neighbours 2 P at 1.60 Å
O ×2 at 0.6775 0.0407 0.9309; neighbours 1 P at 1.52 Å, 2 Ni at 2.08–2.10 Å
O ×2 at 0.3459 0.6722 0.0981; neighbours 1 P at 1.50 Å, 1 Li at 1.95 Å, 1 Ni at 2.00 Å
O ×2 at 0.7125 0.8100 0.5278; neighbours 1 P at 1.52 Å, 2 Ni at 2.08 Å
O ×2 at 0.7217 0.8104 0.0308; neighbours 1 P at 1.53 Å, 2 Ni at 2.05 Å
O ×2 at 0.4480 0.8242 0.2293; neighbours 1 P at 1.53 Å, 2 Ni at 2.08–2.10 Å
O ×2 at 0.8634 0.9633 0.0601; neighbours 1 P at 1.51 Å, 2 Li at 1.95–2.05 Å
O ×2 at 0.1668 0.0375 0.4058; neighbours 1 P at 1.54 Å, 2 Ni at 2.09–2.35 Å
O ×2 at 0.0673 0.6266 0.6897; neighbours 1 P at 1.50 Å, 1 Li at 1.94 Å, 1 Ni at 1.97 Å
O ×2 at 0.3412 0.4586 0.4487; neighbours 1 P at 1.50 Å, 1 Li at 1.93 Å, 1 Ni at 2.00 Å
O ×2 at 0.2681 0.1855 0.2451; neighbours 1 P at 1.53 Å, 2 Ni at 2.05–2.10 Å
O ×2 at 0.2953 0.9559 0.5603; neighbours 1 P at 1.51 Å, 2 Li at 1.93–2.30 Å, 1 Ni at 2.18 Å
O ×2 at 0.5199 0.2221 0.2708; neighbours 1 P at 1.49 Å, 1 Ni at 2.00 Å
O ×2 at 0.9259 0.2985 0.0284; neighbours 1 P at 1.51 Å, 1 Li at 1.90 Å, 1 Ni at 1.99 Å
O ×2 at 0.0969 0.4825 0.3788; neighbours 1 P at 1.51 Å, 1 Li at 1.96 Å, 1 Ni at 1.99 Å
O ×2 at 0.2923 0.6027 0.2889; neighbours 2 P at 1.60 Å
O ×2 at 0.3115 0.6911 0.6059; neighbours 1 P at 1.51 Å, 2 Li at 1.97–2.18 Å, 1 Ni at 2.02 Å
O ×2 at 0.5164 0.0441 0.6284; neighbours 2 P at 1.59–1.61 Å
O ×2 at 0.9344 0.1481 0.2370; neighbours 1 P at 1.54 Å, 2 Li at 1.96–2.09 Å, 1 Ni at 2.36 Å
Volume 510.2 Å³ per formula unit, formation energy -10595 kJ/mol

---

LuNi4Cd
Space group F-43m (No. 216), 24 atoms in the conventional cell
Cell: a = 6.934 Å
Lu ×4 at 0.5000 0.5000 0.5000; neighbours 12 Ni at 2.88 Å, 4 Cd at 3.00 Å
Cd ×4 at 0.7500 0.2500 0.7500; neighbours 12 Ni at 2.87 Å, 4 Lu at 3.00 Å
Ni ×16 at 0.1243 0.6243 0.3757; neighbours 6 Ni at 2.44–2.47 Å, 3 Cd at 2.87 Å, 3 Lu at 2.88 Å
Volume 83.4 Å³ per formula unit, formation energy -222 kJ/mol

---

Na8MgSi5Ge3SO24
Space group P1 (No. 1), 126 atoms in the conventional cell
Cell: a = 8.712 Å, b = 8.744 Å, c = 21.386 Å, α = 88.06 °, β = 87.65 °, γ = 60.16 °
Na: neighbours 6 to 8 O at 2.20–3.02 Å
Mg: neighbours 5 to 6 O at 1.92–2.25 Å
Si: neighbours 4 O at 1.56–1.75 Å
Ge: neighbours 4 to 6 O at 1.74–2.14 Å
S: neighbours 4 O at 1.44–1.50 Å
O: neighbours 0 to 1 S at 1.44–1.50 Å, 0 to 1 Mg at 1.92–2.25 Å, 1 to 3 Na at 2.20–3.02 Å, 0 to 1 Si at 1.56–1.75 Å, 0 to 1 Ge at 1.74–2.14 Å
Volume 470.6 Å³ per formula unit, formation energy -10038 kJ/mol